Polymorphs of Mg3Fe (computed, from a machine-learned potential, ±7 meV/atom)

a) P6_3/mmc, 74.7 Å³ per formula unit, relative energy 0 meV/atom; a = 5.980 Å, c = 4.823 Å
   Mg (0.345, 0.173, 0.750): 8 Mg at 2.88–3.10 Å, 4 Fe at 2.93–2.99 Å
   Fe (0.333, 0.667, 0.750): 12 Mg at 2.93–2.99 Å

b) Pmm2, 74.9 Å³ per formula unit, relative energy 17 meV/atom; a = 2.964 Å, b = 4.805 Å, c = 5.256 Å
   Mg (0.500, 0.000, 0.661): 8 Mg at 2.96–3.00 Å, 4 Fe at 3.01 Å
   Mg (0.500, 0.500, 0.325): 8 Mg at 2.89–3.15 Å, 4 Fe at 2.95 Å
   Mg (0.000, 0.500, 0.854): 10 Mg at 2.89–3.15 Å, 2 Fe at 2.89 Å
   Fe (0.000, 0.000, 0.160): 10 Mg at 2.89–3.02 Å, 2 Fe at 2.96 Å


Polymorphs of Mg2Fe2O5 (±1.4 kcal/mol)

1) Ima2, 93.7 Å³ per formula unit, relative energy 10.0 kcal/mol; a = 13.657 Å, b = 5.197 Å, c = 5.279 Å
   Mg: 5 O at 2.01–2.18 Å
   Fe: 4 to 6 O at 1.86–2.10 Å
   O: 2 Fe at 1.86–2.10 Å, 2 Mg at 2.01–2.18 Å

2) Pbam, 121.3 Å³ per formula unit, relative energy 17.0 kcal/mol; a = 7.337 Å, b = 10.209 Å, c = 3.240 Å
   Mg: 4 O at 1.90–2.03 Å
   Fe: 4 O at 1.78–1.96 Å
   O: 1 to 2 Fe at 1.78–1.96 Å, 0 to 2 Mg at 1.90–2.03 Å

3) P1, 93.2 Å³ per formula unit, relative energy 0.0 kcal/mol; a = 5.872 Å, b = 6.022 Å, c = 24.317 Å, α = 83.9 °, β = 89.9 °, γ = 60.8 °
   Mg: 4 to 6 O at 1.91–2.26 Å
   Fe: 4 to 6 O at 1.79–2.35 Å
   O: 1 to 3 Fe at 1.79–2.35 Å, 1 to 4 Mg at 1.91–2.26 Å


Polymorphs of MgFe4O8 (±2 kcal/mol)

1) Pm, 136.7 Å³ per formula unit, energy above the lowest 6.2 kcal/mol; a = 5.002 Å, b = 2.913 Å, c = 9.380 Å, β = 91.1 °
   Mg: 6 O at 1.92–2.30 Å
   Fe: 6 O at 1.84–2.11 Å
   O: 3 Fe at 1.84–2.11 Å, 0 to 2 Mg at 1.92–2.30 Å
2) Imm2, 145.8 Å³ per formula unit, energy above the lowest 31.7 kcal/mol; a = 5.756 Å, b = 6.251 Å, c = 8.105 Å
   Mg: 4 O at 1.90–1.98 Å
   Fe: 5 to 6 O at 1.83–2.05 Å
   O: 2 to 3 Fe at 1.83–2.05 Å, 0 to 1 Mg at 1.90–1.98 Å
3) Pm, 134.8 Å³ per formula unit, energy above the lowest 0.0 kcal/mol; a = 5.091 Å, b = 2.930 Å, c = 9.045 Å, β = 91.7 °
   Mg: 6 O at 1.92–2.32 Å
   Fe: 6 O at 1.77–2.15 Å
   O: 3 Fe at 1.77–2.15 Å, 0 to 2 Mg at 1.92–2.32 Å


Mg6FeTO8, T = Ti, Mn, Co and Zn, space group P4/mmm (No. 123) (±0.03 eV/atom)

| compound | a (Å) | c (Å) | volume per formula unit (Å³) | T–O distance (Å) | formation energy (eV/atom) |
| --- | --- | --- | --- | --- | --- |
| Mg6FeTiO8 | 4.211 | 8.518 | 151.0 | 2.11 | -2.791 |
| Mg6FeMnO8 | 4.234 | 8.491 | 152.2 | 2.12 | -2.757 |
| Mg6FeCoO8 | 4.204 | 8.438 | 149.2 | 2.10 | -2.667 |
| Mg6FeZnO8 | 4.209 | 8.439 | 149.5 | 2.10 | -2.729 |